# Relaxed crystal structure (computed, from a machine-learned potential, ±0.03 eV per atom)

Na4ScTiSi2PO12
Space group Cc (No. 9), 84 atoms in the conventional cell
Cell: a = 15.205 Å, b = 8.968 Å, c = 8.829 Å, β = 124.06 °
Na ×4 at 0.3183 0.9278 0.3851; neighbours 7 O at 2.39–2.91 Å
Na ×4 at 0.4855 0.3821 0.7586; neighbours 7 O at 2.38–2.91 Å
Na ×4 at 0.1828 0.4414 0.1134; neighbours 8 O at 2.43–3.03 Å
Na ×4 at 0.2448 0.2491 0.4929; neighbours 6 O at 2.35–2.46 Å
Sc ×4 at 0.1057 0.2540 0.6483; neighbours 6 O at 1.97–2.18 Å
Ti ×4 at 0.3950 0.2509 0.3486; neighbours 6 O at 1.87–2.11 Å
Si ×4 at 0.4982 0.0466 0.7414; neighbours 4 O at 1.59–1.67 Å
Si ×4 at 0.3543 0.5966 0.4585; neighbours 4 O at 1.59–1.67 Å
P ×4 at 0.1499 0.1080 0.0459; neighbours 4 O at 1.51–1.55 Å
O ×4 at 0.1654 0.1450 0.8951; neighbours 1 P at 1.51 Å, 1 Sc at 2.08 Å, 1 Na at 2.46 Å
O ×4 at 0.0742 0.4505 0.7084; neighbours 1 Si at 1.59 Å, 1 Sc at 1.97 Å, 2 Na at 2.43–2.98 Å
O ×4 at 0.9662 0.1531 0.5068; neighbours 1 Si at 1.59 Å, 1 Sc at 1.98 Å, 1 Na at 2.39 Å
O ×4 at 0.3487 0.3621 0.1372; neighbours 1 Si at 1.67 Å, 1 Ti at 1.87 Å, 2 Na at 2.51–2.87 Å
O ×4 at 0.4287 0.0723 0.2814; neighbours 1 Si at 1.67 Å, 1 Ti at 1.88 Å, 2 Na at 2.66–2.91 Å
O ×4 at 0.5413 0.3314 0.4972; neighbours 1 P at 1.55 Å, 1 Ti at 1.98 Å, 2 Na at 2.91–3.03 Å
O ×4 at 0.2639 0.3241 0.7707; neighbours 1 Si at 1.61 Å, 1 Sc at 2.11 Å, 3 Na at 2.40–2.44 Å
O ×4 at 0.0747 0.3429 0.4079; neighbours 1 Si at 1.61 Å, 1 Sc at 2.06 Å, 3 Na at 2.38–2.53 Å
O ×4 at 0.1597 0.0604 0.5723; neighbours 1 P at 1.52 Å, 1 Sc at 2.18 Å, 3 Na at 2.45–2.59 Å
O ×4 at 0.2359 0.1844 0.2262; neighbours 1 P at 1.54 Å, 1 Ti at 2.11 Å, 3 Na at 2.35–2.62 Å
O ×4 at 0.4105 0.1435 0.5631; neighbours 1 Si at 1.63 Å, 1 Ti at 2.02 Å, 3 Na at 2.39–2.58 Å
O ×4 at 0.3463 0.4151 0.4410; neighbours 1 Si at 1.63 Å, 1 Ti at 2.01 Å, 3 Na at 2.37–2.56 Å
Volume 249.3 Å³ per formula unit, formation energy -61.94 eV per formula unit

---

### LaSe2O9
Space group P1 (No. 1), 48 atoms in the conventional cell
Cell: a = 7.377 Å, b = 8.398 Å, c = 11.421 Å, α = 80.44 °, β = 86.60 °, γ = 83.28 °
La ×1 at 0.7204 0.1605 0.9262; neighbours 10 O at 2.37–3.37 Å
La ×1 at 0.2405 0.3043 0.4757; neighbours 10 O at 2.43–3.01 Å
La ×1 at 0.2513 0.9135 0.0808; neighbours 10 O at 2.41–3.37 Å
La ×1 at 0.7705 0.5889 0.5952; neighbours 11 O at 2.44–3.40 Å
Se ×1 at 0.7563 0.8977 0.1868; neighbours 4 O at 1.59–1.67 Å
Se ×1 at 0.2706 0.5802 0.6742; neighbours 3 O at 1.63–2.06 Å
Se ×1 at 0.2450 0.1842 0.8184; neighbours 4 O at 1.62–1.66 Å
Se ×1 at 0.7912 0.4768 0.2825; neighbours 3 O at 1.62–2.12 Å
Se ×1 at 0.3509 0.3262 0.1424; neighbours 4 O at 1.63 Å
Se ×1 at 0.7481 0.1577 0.5856; neighbours 4 O at 1.62–1.66 Å
Se ×1 at 0.6271 0.7377 0.8620; neighbours 4 O at 1.62–1.77 Å
Se ×1 at 0.1710 0.7413 0.4118; neighbours 4 O at 1.61–1.70 Å
O ×1 at 0.7205 0.9559 0.3125; neighbours 1 Se at 1.59 Å
O ×1 at 0.2588 0.3733 0.8320; neighbours 1 Se at 1.64 Å
O ×1 at 0.2612 0.1515 0.6822; neighbours 1 Se at 1.62 Å, 1 La at 2.50 Å
O ×1 at 0.8436 0.7051 0.1841; neighbours 2 Se at 1.67–2.12 Å
O ×1 at 0.5747 0.9451 0.1044; neighbours 1 Se at 1.66 Å, 2 La at 2.47–2.75 Å
O ×1 at 0.1048 0.4971 0.6209; neighbours 1 Se at 1.67 Å, 2 La at 2.52–2.59 Å
O ×1 at 0.4076 0.0713 0.8985; neighbours 1 Se at 1.66 Å, 2 La at 2.56 Å
O ×1 at 0.0009 0.4118 0.3181; neighbours 1 Se at 1.63 Å, 1 La at 2.58 Å
O ×1 at 0.9100 0.9974 0.1003; neighbours 1 Se at 1.67 Å, 2 La at 2.54–2.60 Å
O ×1 at 0.4523 0.4912 0.6131; neighbours 1 Se at 1.63 Å, 2 La at 2.56–3.01 Å
O ×1 at 0.0623 0.1117 0.8875; neighbours 1 Se at 1.65 Å, 2 La at 2.53–2.86 Å
O ×1 at 0.6837 0.5302 0.4000; neighbours 1 Se at 1.62 Å, 1 La at 2.50 Å
O ×1 at 0.5462 0.3134 0.0653; neighbours 1 Se at 1.64 Å, 1 La at 2.42 Å
O ×1 at 0.8938 0.2977 0.5621; neighbours 1 Se at 1.66 Å, 2 La at 2.59–2.69 Å
O ×1 at 0.4499 0.7190 0.9513; neighbours 1 Se at 1.62 Å, 1 La at 2.64 Å
O ×1 at 0.9568 0.7166 0.4299; neighbours 1 Se at 1.61 Å, 1 La at 2.44 Å
O ×1 at 0.2236 0.1935 0.1084; neighbours 1 Se at 1.65 Å, 1 La at 2.41 Å
O ×1 at 0.5781 0.2199 0.4979; neighbours 1 Se at 1.63 Å, 1 La at 2.52 Å
O ×1 at 0.7645 0.8605 0.8923; neighbours 1 Se at 1.62 Å, 1 La at 2.59 Å
O ×1 at 0.2920 0.5777 0.3821; neighbours 1 Se at 1.62 Å, 1 La at 2.43 Å
O ×1 at 0.3942 0.2788 0.2831; neighbours 1 Se at 1.63 Å, 1 La at 2.44 Å
O ×1 at 0.6741 0.1549 0.7232; neighbours 1 Se at 1.63 Å, 1 La at 2.37 Å
O ×1 at 0.5718 0.7622 0.7236; neighbours 1 Se at 1.63 Å, 1 La at 2.52 Å
O ×1 at 0.2054 0.8907 0.3050; neighbours 1 Se at 1.63 Å, 1 La at 2.54 Å
O ×1 at 0.2404 0.5081 0.1114; neighbours 1 Se at 1.64 Å, 1 La at 3.37 Å
O ×1 at 0.8496 0.9855 0.5574; neighbours 1 Se at 1.62 Å, 1 La at 3.40 Å
O ×1 at 0.7821 0.5581 0.8766; neighbours 1 O at 1.47 Å, 1 Se at 1.77 Å, 2 La at 3.19–3.37 Å
O ×1 at 0.2361 0.7809 0.5436; neighbours 2 Se at 1.70–2.06 Å
O ×1 at 0.7239 0.4420 0.8072; neighbours 1 O at 1.47 Å, 2 La at 2.53–2.55 Å
O ×1 at 0.0281 0.1250 0.3741; neighbours 1 La at 2.72 Å
O ×1 at 0.4341 0.6419 0.1793; neighbours 1 La at 2.63 Å
O ×1 at 0.9666 0.8035 0.7038; neighbours 1 La at 2.91 Å
O ×1 at 0.8989 0.3513 0.0521; neighbours 1 La at 2.80 Å
O ×1 at 0.4117 0.0116 0.4791; neighbours 1 La at 2.62 Å
O ×1 at 0.1027 0.7127 0.9496; neighbours 1 La at 2.78 Å
O ×1 at 0.5522 0.7841 0.4465; neighbours 1 La at 2.64 Å
Volume 173.1 Å³ per formula unit, formation energy -11.61 eV per formula unit